# Lowest-energy products of mixtures of solids, 0 K (computed)

LiI + GaI3 ⟶ LiGaI4   -0.16 ± 0.04 eV
EuCl2 + TaCl5: no products of lower energy found
InF3 + Tb ⟶ In + TbF3   -6.61 ± 0.1 eV
PrF3 + Ag: no products of lower energy found
ErCl3 + HCl: no products of lower energy found
Hf3N4 + YN: no products of lower energy found
EuI2 + HgI2: no products of lower energy found
PdTe2 + EuTe: no products of lower energy found


# Coordination of Li by I alone, 62 crystal sites

| neighbours | share |
| --- | --- |
| 6 | 65% |
| 4 | 34% |
| other | 2% |


# Lowest-energy products of mixtures of solids, 0 K

LiI + HgI2: no products of lower energy found
TiCl4 + 4 Li ⟶ Ti + 4 LiCl   -194 ± 4 kcal/mol
Lu2S3 + Th ⟶ 2 LuS + ThS   -18 ± 12 kcal/mol
LiI + TlI: no products of lower energy found
CrTe3 + Sc2Te3: no products of lower energy found
Er2O3 + Pu: no products of lower energy found
Nd2O3 + Ac: no products of lower energy found
SiCl4 + PbCl2: no products of lower energy found
3 CCl4 + 4 Al ⟶ 3 C + 4 AlCl3   -578 ± 9 kcal/mol
2 PdF2 + Pu ⟶ 2 Pd + PuF4   -266 ± 3 kcal/mol


# Solid-state reactions, energies at 0 K

2 LiI + Rb2S → Li2S + 2 RbI   -219 ± 15 kJ/mol
3 Rb2S + 2 LuF3 → 6 RbF + Lu2S3   -54 ± 40 kJ/mol
2 CsCl + BeTe → Cs2Te + BeCl2   140 ± 17 kJ/mol
3 K2O + 2 LaF3 → 6 KF + La2O3   -701 ± 30 kJ/mol
Cs2Te + BeCl2 → 2 CsCl + BeTe   -140 ± 17 kJ/mol
3 ZnF2 + 2 GaBr3 → 3 ZnBr2 + 2 GaF3   -167 ± 12 kJ/mol
6 AgCl + La2Se3 → 3 Ag2Se + 2 LaCl3   -400 ± 50 kJ/mol
6 AgBr + Ga2Te3 → 3 Ag2Te + 2 GaBr3   -85 ± 50 kJ/mol


LiI + NaF -> LiF + NaI   -61 ± 3 kJ/mol
4 RbBr + ZrI4 -> 4 RbI + ZrBr4   22 ± 9 kJ/mol
6 LiF + Sc2S3 -> 3 Li2S + 2 ScF3   141 ± 40 kJ/mol


2 LiI + CdTe -> Li2Te + CdI2
Formation energies (eV): LiI -2.82; CdTe -1.06; Li2Te -3.60; CdI2 -2.13.
ΔE = 1×(-3.60) + 1×(-2.13) − 2×(-2.82) − 1×(-1.06) = 0.97 ± 0.18 eV

2 NaBr + ZnS -> Na2S + ZnBr2
Formation energies (eV): NaBr -3.68; ZnS -2.09; Na2S -3.85; ZnBr2 -3.32.
ΔE = 1×(-3.85) + 1×(-3.32) − 2×(-3.68) − 1×(-2.09) = 2.28 ± 0.14 eV

2 Sc2Se3 + 3 ZrTe2 -> 2 Sc2Te3 + 3 ZrSe2
Formation energies (eV): Sc2Se3 -9.85; ZrTe2 -3.08; Sc2Te3 -7.16; ZrSe2 -4.56.
ΔE = 2×(-7.16) + 3×(-4.56) − 2×(-9.85) − 3×(-3.08) = 0.94 ± 0.6 eV

3 CdCl2 + 2 YF3 -> 3 CdF2 + 2 YCl3
Formation energies (eV): CdCl2 -4.09; YF3 -17.97; CdF2 -7.31; YCl3 -10.55.
ΔE = 3×(-7.31) + 2×(-10.55) − 3×(-4.09) − 2×(-17.97) = 5.18 ± 0.12 eV


# Lowest-energy products of mixtures of solids, 0 K

LiI + InI3 → LiInI4
Formation energies (kJ/mol): LiI -272; InI3 -224; LiInI4 -509.
ΔE = 1×(-509) − 1×(-272) − 1×(-224) = -13 ± 4 kJ/mol

PbO + Dy2O3: no products of lower energy found


# Crystal structure (±0.03 eV/atom)

### Li4IO3
Space group P-1 (No. 2), 8 atoms in the conventional cell
Cell: a = 4.979 Å, b = 5.229 Å, c = 5.360 Å, α = 111.55 °, β = 96.80 °, γ = 117.20 °
Li ×2 at 0.8388 0.4746 0.1511; neighbours 3 O at 1.88–1.92 Å
Li ×2 at 0.9843 0.8379 0.7709; neighbours 3 O at 1.86–1.94 Å
I ×1 at 0.5000 0.0000 0.5000; neighbours 2 O at 2.15 Å
O ×2 at 0.1298 0.8561 0.1326; neighbours 4 Li at 1.86–1.94 Å, 1 I at 2.15 Å
O ×1 at 0.0000 0.5000 0.5000; neighbours 4 Li at 1.87 Å
Volume 108.3 Å³ per formula unit, formation energy -1.468 eV/atom